Relaxed crystal structure (calculated, ±0.03 eV/atom)

### Ca2MnFeO5
Space group Pnma (No. 62), 36 atoms in the conventional cell
Cell: a = 5.294 Å, b = 15.225 Å, c = 5.454 Å
Ca ×8 at 0.5218 0.3901 0.5197; neighbours 8 O at 2.31–2.97 Å
Mn ×4 at 0.5000 0.5000 0.0000; neighbours 6 O at 1.91–2.21 Å
Fe ×4 at 0.5522 0.2500 0.0609; neighbours 4 O at 1.84–1.92 Å
O ×8 at 0.2304 0.5147 0.7706; neighbours 2 Mn at 1.91–1.93 Å, 4 Ca at 2.39–2.80 Å
O ×8 at 0.4710 0.3574 0.9303; neighbours 1 Fe at 1.84 Å, 1 Mn at 2.21 Å, 3 Ca at 2.31–2.97 Å
O ×4 at 0.4092 0.2500 0.3827; neighbours 2 Fe at 1.91 Å, 2 Ca at 2.34 Å
Volume 109.9 Å³ per formula unit, formation energy -2.559 eV/atom


Relaxed crystal structures (±3 kJ/mol per atom)

### Ca4MnFe3O10
Space group P2_1/c (No. 14), 36 atoms in the conventional cell
Cell: a = 5.521 Å, b = 5.352 Å, c = 15.906 Å, β = 110.17 °
Ca ×4 at 0.8715 0.5211 0.3912; neighbours 8 O at 2.30–2.96 Å
Ca ×4 at 0.4137 0.4758 0.8910; neighbours 8 O at 2.32–3.07 Å
Mn ×2 at 0.5000 0.5000 0.5000; neighbours 6 O at 1.91–2.25 Å
Fe ×4 at 0.1853 0.5517 0.2479; neighbours 4 O at 1.82–1.92 Å
Fe ×2 at 0.0000 0.5000 0.0000; neighbours 6 O at 1.97–2.08 Å
O ×4 at 0.4340 0.4639 0.3530; neighbours 1 Fe at 1.82 Å, 1 Mn at 2.25 Å, 3 Ca at 2.30–3.07 Å
O ×4 at 0.7980 0.5238 0.8635; neighbours 2 Fe at 1.85–2.08 Å, 3 Ca at 2.32–2.96 Å
O ×4 at 0.7434 0.2361 0.5161; neighbours 1 Mn at 1.91 Å, 1 Fe at 1.98 Å, 4 Ca at 2.40–2.78 Å
O ×4 at 0.7783 0.7710 0.0153; neighbours 1 Mn at 1.91 Å, 1 Fe at 1.97 Å, 4 Ca at 2.40–2.78 Å
O ×4 at 0.8718 0.4043 0.2496; neighbours 2 Fe at 1.91 Å, 2 Ca at 2.34 Å
Volume 220.6 Å³ per formula unit, formation energy -4366 kJ/mol

### Sr5Ca3Mn4Fe4O20
Space group P1 (No. 1), 144 atoms in the conventional cell
Cell: a = 10.910 Å, b = 11.001 Å, c = 17.361 Å, α = 71.59 °, β = 71.80 °, γ = 89.99 °
Sr: neighbours 9 O at 2.41–3.08 Å
Ca: neighbours 8 to 9 O at 2.29–3.14 Å
Mn: neighbours 4 O at 1.83–2.01 Å
Fe: neighbours 6 O at 1.92–2.22 Å
O: neighbours 0 to 2 Fe at 1.92–2.22 Å, 0 to 4 Ca at 2.29–3.14 Å, 0 to 4 Sr at 2.41–3.08 Å, 0 to 2 Mn at 1.83–2.01 Å
Volume 466.8 Å³ per formula unit, formation energy -8621 kJ/mol

### SrCa7Mn6Fe2O20
Space group P1 (No. 1), 144 atoms in the conventional cell
Cell: a = 10.717 Å, b = 10.917 Å, c = 16.989 Å, α = 108.71 °, β = 108.33 °, γ = 90.01 °
Sr: neighbours 9 O at 2.40–3.02 Å
Ca: neighbours 8 to 9 O at 2.27–3.15 Å
Mn: neighbours 4 to 6 O at 1.82–2.15 Å
Fe: neighbours 6 O at 1.90–2.23 Å
O: neighbours 0 to 2 Mn at 1.82–2.15 Å, 1 to 4 Ca at 2.27–3.15 Å, 0 to 3 Sr at 2.40–3.02 Å, 0 to 2 Fe at 1.90–2.23 Å
Volume 443.9 Å³ per formula unit, formation energy -8802 kJ/mol

### Sr5Ca3Mn7FeO20
Space group P1 (No. 1), 144 atoms in the conventional cell
Cell: a = 10.732 Å, b = 10.787 Å, c = 17.712 Å, α = 72.38 °, β = 72.47 °, γ = 90.00 °
Sr: neighbours 9 O at 2.41–2.97 Å
Ca: neighbours 9 O at 2.29–3.15 Å
Mn: neighbours 4 to 6 O at 1.82–2.39 Å
Fe: neighbours 6 O at 1.89–2.20 Å
O: neighbours 0 to 2 Mn at 1.82–2.39 Å, 0 to 4 Ca at 2.29–3.15 Å, 0 to 4 Sr at 2.41–2.97 Å, 0 to 2 Fe at 1.89–2.20 Å
Volume 463.5 Å³ per formula unit, formation energy -8901 kJ/mol